Relaxed crystal structures (calculated, ±0.05 eV/atom)

BaTm2O4
Space group Pnma (No. 62), 28 atoms in the conventional cell
Cell: a = 10.308 Å, b = 3.402 Å, c = 11.980 Å
Ba ×4; neighbours 8 O at 2.69–2.90 Å
Tm ×4; neighbours 6 O at 2.23–2.30 Å
Tm ×4; neighbours 6 O at 2.21–2.29 Å
O ×4; neighbours 3 Tm at 2.23–2.27 Å, 2 Ba at 2.85–2.90 Å
O ×4; neighbours 3 Tm at 2.21–2.29 Å, 2 Ba at 2.70 Å
O ×4; neighbours 3 Tm at 2.26–2.30 Å, 2 Ba at 2.69 Å
O ×4; neighbours 3 Tm at 2.27 Å, 2 Ba at 2.90 Å
Volume 105.0 Å³ per formula unit, formation energy -3.680 eV/atom

KCaNi2H3Se2O10
Space group P1 (No. 1), 19 atoms in the conventional cell
Cell: a = 5.434 Å, b = 5.611 Å, c = 9.337 Å, α = 87.76 °, β = 79.48 °, γ = 66.64 °
K ×1; neighbours 8 O at 2.57–3.36 Å
Ca ×1; neighbours 4 O at 2.15–2.64 Å
Ni ×1; neighbours 5 O at 1.93–2.13 Å
Ni ×1; neighbours 5 O at 1.87–2.14 Å
H ×1; neighbours 1 O at 0.97 Å
H ×1; neighbours 1 O at 1.01 Å
H ×1; neighbours 1 O at 1.03 Å
Se ×1; neighbours 3 O at 1.64–1.76 Å
Se ×1; neighbours 4 O at 1.59–1.72 Å
O ×1; neighbours 1 Se at 1.64 Å, 2 K at 2.73–3.15 Å
O ×1; neighbours 1 Se at 1.59 Å, 2 K at 2.63–3.36 Å
O ×1; neighbours 1 Se at 1.76 Å, 1 Ca at 2.34 Å, 1 K at 2.93 Å
O ×1; neighbours 1 Se at 1.70 Å, 1 Ca at 2.20 Å, 1 K at 2.57 Å
O ×1; neighbours 1 Se at 1.64 Å, 1 Ni at 2.00 Å, 1 K at 2.94 Å
O ×1; neighbours 1 Se at 1.64 Å, 1 Ni at 1.97 Å, 1 K at 2.68 Å
O ×1; neighbours 1 H at 0.97 Å, 2 Ni at 1.96–2.00 Å
O ×1; neighbours 2 H at 1.01–1.03 Å, 2 Ni at 2.10–2.12 Å
O ×1; neighbours 2 Ni at 1.87–1.93 Å, 1 Ca at 2.15 Å
O ×1; neighbours 1 Se at 1.72 Å, 2 Ni at 2.13 Å, 1 Ca at 2.64 Å
Volume 256.8 Å³ per formula unit, formation energy -1.277 eV/atom

TbNbO4
Space group P4/nbm (No. 125), 12 atoms in the conventional cell
Cell: a = 5.363 Å, c = 5.076 Å
Tb ×2; neighbours 8 O at 2.36 Å
Nb ×2; neighbours 8 O at 1.88–2.66 Å
O ×8; neighbours 2 Nb at 1.88–2.66 Å, 2 Tb at 2.36 Å
Volume 73.0 Å³ per formula unit, formation energy -3.416 eV/atom

MnF4
Space group Pbam (No. 55), 10 atoms in the conventional cell
Cell: a = 4.568 Å, b = 8.935 Å, c = 2.885 Å
Mn ×2; neighbours 6 F at 1.73–1.87 Å
F ×4; neighbours 1 Mn at 1.73 Å
F ×4; neighbours 2 Mn at 1.87 Å
Volume 58.9 Å³ per formula unit, formation energy -2.191 eV/atom

K3AsF6
Space group R3m (No. 160), 30 atoms in the conventional cell
Cell: a = 10.267 Å, c = 9.366 Å
K ×9; neighbours 6 F at 2.54–3.14 Å
As ×3; neighbours 3 F at 1.81 Å
F ×9; neighbours 1 As at 1.81 Å, 3 K at 2.76–3.14 Å
F ×9; neighbours 3 K at 2.54–2.62 Å
Volume 285.2 Å³ per formula unit, formation energy -2.574 eV/atom

SrY2S4
Space group Pnma (No. 62), 28 atoms in the conventional cell
Cell: a = 11.921 Å, b = 3.962 Å, c = 14.250 Å
Sr ×4; neighbours 8 S at 3.07–3.30 Å
Y ×4; neighbours 6 S at 2.70–2.75 Å
Y ×4; neighbours 6 S at 2.67–2.75 Å
S ×4; neighbours 3 Y at 2.73–2.75 Å, 2 Sr at 3.07 Å
S ×4; neighbours 3 Y at 2.73 Å, 2 Sr at 3.08 Å
S ×4; neighbours 3 Y at 2.70–2.74 Å, 2 Sr at 3.08 Å
S ×4; neighbours 3 Y at 2.67–2.70 Å, 2 Sr at 3.25–3.30 Å
Volume 168.3 Å³ per formula unit, formation energy -2.490 eV/atom

Li4V2P3O12
Space group Pna2_1 (No. 33), 84 atoms in the conventional cell
Cell: a = 8.648 Å, b = 8.861 Å, c = 12.028 Å
Li ×4; neighbours 4 O at 1.91–2.04 Å
Li ×4; neighbours 4 O at 1.89–2.09 Å
Li ×4; neighbours 4 O at 1.94–2.09 Å
Li ×4; neighbours 4 O at 1.89–1.97 Å
V ×4; neighbours 6 O at 2.01–2.16 Å
V ×4; neighbours 6 O at 1.93–2.10 Å
P ×4; neighbours 4 O at 1.52–1.56 Å
P ×4; neighbours 4 O at 1.51–1.57 Å
P ×4; neighbours 4 O at 1.48–1.56 Å
O ×4; neighbours 1 P at 1.51 Å, 1 V at 1.93 Å
O ×4; neighbours 1 P at 1.52 Å, 1 Li at 1.91 Å, 1 V at 2.06 Å
O ×4; neighbours 1 P at 1.52 Å, 1 Li at 1.89 Å, 1 V at 2.07 Å
O ×4; neighbours 1 P at 1.53 Å, 2 Li at 1.92–2.05 Å, 1 V at 2.14 Å
O ×4; neighbours 1 P at 1.53 Å, 2 Li at 1.95–1.99 Å, 1 V at 2.13 Å
O ×4; neighbours 1 P at 1.57 Å, 2 Li at 1.95–2.09 Å, 1 V at 2.10 Å
O ×4; neighbours 1 P at 1.55 Å, 2 Li at 1.94–2.09 Å, 1 V at 2.16 Å
O ×4; neighbours 1 P at 1.56 Å, 2 Li at 2.00–2.04 Å, 1 V at 2.07 Å
O ×4; neighbours 1 P at 1.56 Å, 2 Li at 1.89–2.04 Å, 1 V at 2.10 Å
O ×4; neighbours 1 P at 1.54 Å, 1 Li at 1.94 Å, 1 V at 2.05 Å
O ×4; neighbours 1 P at 1.56 Å, 1 V at 1.93 Å, 1 Li at 1.97 Å
O ×4; neighbours 1 P at 1.48 Å, 1 V at 2.01 Å
Volume 230.4 Å³ per formula unit, formation energy -2.594 eV/atom

DyPdCu4
Space group F-43m (No. 216), 24 atoms in the conventional cell
Cell: a = 7.014 Å
Dy ×4; neighbours 12 Cu at 2.91 Å, 4 Pd at 3.04 Å
Cu ×16; neighbours 6 Cu at 2.46–2.50 Å, 3 Pd at 2.91 Å, 3 Dy at 2.91 Å
Pd ×4; neighbours 12 Cu at 2.91 Å, 4 Dy at 3.04 Å
Volume 86.3 Å³ per formula unit, formation energy -0.362 eV/atom


Relaxed crystal structures (±0.05 eV per atom)

### RbNb6S8
Space group P-3 (No. 147), 15 atoms in the conventional cell
Cell: a = 9.655 Å, c = 3.368 Å
Rb ×1 at 0.0000 0.0000 0.5000
Nb ×6 at 0.3752 0.8890 0.7488
S ×2 at 0.6667 0.3333 0.7509
S ×6 at 0.0594 0.7124 0.7530
Volume 271.8 Å³ per formula unit, formation energy −20.22 eV per formula unit
Same arrangement of atoms: RbV6S8, CsV6S8, CsNb6S8, KV6S8

### Eu3Sc2Fe3O12
Space group Ia-3d (No. 230), 160 atoms in the conventional cell
Cell: a = 12.610 Å
Eu ×24 at 0.6250 0.5000 0.7500
Sc ×16 at 0.0000 0.0000 0.0000
Fe ×24 at 0.3750 0.0000 0.2500
O ×96 at 0.5966 0.6922 0.7780
Volume 250.7 Å³ per formula unit, formation energy −59.59 eV per formula unit
Same arrangement of atoms: Ag2Zn3Ge3O12, Mg3Ge3Sb2O12, Ca3Bi2Si3O12, Ag2Ca3Si3O12

### Mg3Si4
Space group Cm (No. 8), 28 atoms in the conventional cell
Cell: a = 20.498 Å, b = 3.121 Å, c = 9.071 Å, β = 113.90 °
Mg ×2 at 0.4983 0.5000 0.1323
Mg ×2 at 0.6400 0.0000 0.2239
Mg ×2 at 0.6244 0.5000 0.8287
Mg ×2 at 0.4518 0.5000 0.6628
Mg ×2 at 0.3505 0.0000 0.8990
Mg ×2 at 0.2255 0.5000 0.6143
Si ×2 at 0.5351 0.0000 0.9280
Si ×2 at 0.3339 0.0000 0.5920
Si ×2 at 0.3151 0.5000 0.2016
Si ×2 at 0.4127 0.0000 0.2334
Si ×2 at 0.5141 0.0000 0.4851
Si ×2 at 0.2585 0.0000 0.3206
Si ×2 at 0.6019 0.5000 0.4531
Si ×2 at 0.2443 0.5000 0.9253
Volume 132.7 Å³ per formula unit, formation energy 1.18 eV per formula unit